Crystal structures (calculated, machine-learned potential, ±0.03 eV/atom)

### Rb2Ti6O13
Space group C2/m (No. 12), 42 atoms in the conventional cell
Cell: a = 15.859 Å, b = 3.808 Å, c = 9.069 Å, β = 100.36 °
Rb ×4 at 0.4539 0.0000 0.7490; neighbours 11 O at 2.75–3.42 Å
Ti ×4 at 0.1142 0.0000 0.5981; neighbours 6 O at 1.87–2.13 Å
Ti ×4 at 0.1741 0.0000 0.9384; neighbours 6 O at 1.80–2.22 Å
Ti ×4 at 0.2349 0.0000 0.2801; neighbours 6 O at 1.74–2.27 Å
O ×2 at 0.0000 0.0000 0.5000; neighbours 2 Ti at 1.87 Å, 4 Rb at 3.14 Å
O ×4 at 0.2371 0.0000 0.7386; neighbours 4 Ti at 1.97–2.22 Å, 1 Rb at 3.42 Å
O ×4 at 0.0808 0.0000 0.7905; neighbours 2 Ti at 1.81–1.91 Å, 2 Rb at 2.75 Å
O ×4 at 0.2960 0.0000 0.0723; neighbours 4 Ti at 1.97–2.27 Å
O ×4 at 0.1381 0.0000 0.1154; neighbours 2 Ti at 1.80–1.94 Å, 2 Rb at 2.81 Å
O ×4 at 0.3597 0.0000 0.3909; neighbours 3 Ti at 1.95–2.05 Å, 2 Rb at 3.32–3.42 Å
O ×4 at 0.1710 0.0000 0.4176; neighbours 2 Ti at 1.74–2.01 Å, 2 Rb at 2.96 Å
Volume 269.4 Å³ per formula unit, formation energy -3.156 eV/atom

### Rb2TiW3O12
Space group C2 (No. 5), 36 atoms in the conventional cell
Cell: a = 12.204 Å, b = 7.378 Å, c = 7.130 Å, β = 123.42 °
Rb ×4 at 0.1375 0.9522 0.3794; neighbours 14 O at 2.89–3.75 Å
Ti ×2 at 0.5000 0.0301 0.0000; neighbours 6 O at 1.86–2.01 Å
W ×4 at 0.2487 0.2244 0.0235; neighbours 6 O at 1.79–2.17 Å
W ×2 at 0.5000 0.9669 0.5000; neighbours 6 O at 1.80–2.12 Å
O ×4 at 0.8178 0.0006 0.0590; neighbours 2 W at 1.79–2.17 Å, 3 Rb at 3.28–3.75 Å
O ×4 at 0.4404 0.0135 0.6855; neighbours 1 W at 1.86 Å, 1 Ti at 1.94 Å, 2 Rb at 3.12–3.33 Å
O ×4 at 0.6258 0.8284 0.0568; neighbours 1 W at 1.81 Å, 1 Ti at 2.01 Å, 2 Rb at 3.54–3.56 Å
O ×4 at 0.6302 0.1843 0.6823; neighbours 2 W at 1.80–2.12 Å, 3 Rb at 2.97–3.63 Å
O ×4 at 0.6285 0.2001 0.0610; neighbours 1 Ti at 1.86 Å, 1 W at 1.91 Å, 2 Rb at 2.89–3.55 Å
O ×4 at 0.6275 0.8104 0.6854; neighbours 2 W at 1.80–2.12 Å, 2 Rb at 3.32–3.47 Å
Volume 267.9 Å³ per formula unit, formation energy -2.476 eV/atom

### RbTlO3
Space group Cmmm (No. 65), 10 atoms in the conventional cell
Cell: a = 6.219 Å, b = 6.242 Å, c = 4.406 Å
Rb ×2 at 0.0000 0.0000 0.5000; neighbours 12 O at 3.11 Å
Tl ×2 at 0.0000 0.5000 0.0000; neighbours 6 O at 2.20 Å
O ×2 at 0.0000 0.5000 0.5000; neighbours 2 Tl at 2.20 Å, 4 Rb at 3.11 Å
O ×4 at 0.7500 0.7500 0.0000; neighbours 2 Tl at 2.20 Å, 4 Rb at 3.12 Å
Volume 85.5 Å³ per formula unit, formation energy -0.400 eV/atom